Crystal structures of HoTa3O9 (calculated, from a machine-learned potential, ±2 kcal/mol)

a) Pnma, 149.3 Å³ per formula unit, relative energy 1.4 kcal/mol; a = 6.380 Å, b = 7.544 Å, c = 12.407 Å
   Ho: 9 O at 2.34–2.56 Å
   Ta: 6 to 7 O at 1.92–2.21 Å
   O: 2 to 3 Ta at 1.92–2.21 Å, 0 to 2 Ho at 2.34–2.56 Å

b) P2_1, 158.8 Å³ per formula unit, relative energy 0.0 kcal/mol; a = 5.223 Å, b = 7.440 Å, c = 8.179 Å, β = 92.5 °
   Ho: 8 O at 2.30–2.48 Å
   Ta: 6 O at 1.83–2.19 Å
   O: 2 Ta at 1.83–2.19 Å, 0 to 2 Ho at 2.30–2.48 Å


Crystal structures of HoTe3 (±7 meV/atom)

1) Cmcm, 115.6 Å³ per formula unit, relative energy 0 meV/atom; a = 4.289 Å, b = 25.131 Å, c = 4.290 Å
   Ho (0.000, 0.831, 0.250): 9 Te at 3.14–3.26 Å, 4 Ho at 4.29 Å
   Te (0.500, 0.572, 0.250): 4 Te at 3.03 Å, 2 Ho at 3.26 Å
   Te (0.500, 0.928, 0.250): 4 Te at 3.03 Å, 2 Ho at 3.25 Å
   Te (0.000, 0.706, 0.250): 5 Ho at 3.14–3.17 Å

2) P2_1/m, 115.5 Å³ per formula unit, relative energy 0 meV/atom; a = 4.288 Å, b = 4.290 Å, c = 12.741 Å, β = 99.6 °
   Ho (0.671, 0.250, 0.339): 9 Te at 3.14–3.26 Å, 4 Ho at 4.29 Å
   Te (0.074, 0.250, 0.144): 4 Te at 3.03 Å, 2 Ho at 3.25 Å
   Te (0.426, 0.250, 0.856): 4 Te at 3.03 Å, 2 Ho at 3.26 Å
   Te (0.794, 0.250, 0.589): 5 Ho at 3.14–3.17 Å